# Crystal structures (computed, ±0.05 eV per atom)

### CrVSbO6
Space group P4_2nm (No. 102), 18 atoms in the conventional cell
Cell: a = 4.524 Å, c = 9.059 Å
V ×2 at 0.5000 0.5000 0.5006
Cr ×2 at 0.0000 0.0000 0.6676
Sb ×2 at 0.5000 0.5000 0.8334
O ×4 at 0.1938 0.8062 0.1638
O ×4 at 0.2008 0.7992 0.4998
O ×4 at 0.1923 0.8077 0.8357
Volume 92.7 Å³ per formula unit, formation energy -19.45 eV per formula unit
Same arrangement of atoms: LiMgCoF6, FeTiNbO6, CrTiTaO6, FeTiSbO6

### NaAl2Zr2P3S3O24
Space group P1 (No. 1), 105 atoms in the conventional cell
Cell: a = 8.502 Å, b = 8.514 Å, c = 21.654 Å, α = 89.74 °, β = 89.58 °, γ = 60.05 °
Na: neighbours 6 O at 2.29–2.73 Å
Zr: neighbours 6 O at 1.95–2.18 Å
Al: neighbours 6 O at 1.78–2.12 Å
P: neighbours 4 O at 1.50–1.56 Å
S: neighbours 4 O at 1.44–1.49 Å
O: neighbours 0 to 1 P at 1.50–1.56 Å, 0 to 1 Zr at 1.95–2.18 Å, 0 to 1 S at 1.44–1.49 Å, 0 to 1 Al at 1.78–2.12 Å, 0 to 1 Na at 2.29–2.73 Å
Volume 452.7 Å³ per formula unit, formation energy -90.53 eV per formula unit

### BeSiP2
Space group Fm-3m (No. 225), 16 atoms in the conventional cell
Cell: a = 5.908 Å
Be ×4 at 0.0000 0.0000 0.5000
Si ×4 at 0.0000 0.0000 0.0000
P ×8 at 0.2500 0.2500 0.2500
Volume 51.5 Å³ per formula unit, formation energy 2.46 eV per formula unit